Crystal structures of MgGeP2 (computed, from a machine-learned potential, ±3 kJ/mol)

a) I-42d, 86.9 Å³ per formula unit, energy above the lowest 0.0 kJ/mol
   Mg: 4 P at 2.52 Å
   Ge: 4 P at 2.32 Å
   P: 2 Ge at 2.32 Å, 2 Mg at 2.52 Å
b) P-4m2, 86.5 Å³ per formula unit, energy above the lowest 25.3 kJ/mol
   Mg: 4 P at 2.49 Å
   Ge: 4 P at 2.35 Å
   P: 2 Ge at 2.35 Å, 2 Mg at 2.49 Å

---

Crystal structures of MgH10SO9 (±3 kcal/mol)

a) P-1, 177.4 Å³ per formula unit, relative energy 0.0 kcal/mol
   Mg: 6 O at 2.02–2.11 Å
   H: 1 O at 0.97 Å
   S: 4 O at 1.46–1.48 Å
   O: 0 to 2 H at 0.97 Å, 0 to 1 Mg at 2.02–2.11 Å, 0 to 1 S at 1.46–1.48 Å
b) P-1, 179.5 Å³ per formula unit, relative energy 6.1 kcal/mol
   Mg: 6 O at 2.02–2.10 Å
   H: 1 O at 0.97 Å
   S: 4 O at 1.46–1.50 Å
   O: 0 to 2 H at 0.97 Å, 0 to 1 Mg at 2.02–2.10 Å, 0 to 1 S at 1.46–1.50 Å

---

Crystal structures of MgH12SO10 (±7 meV/atom)

a) Cc, 241.2 Å³ per formula unit, relative energy 283 meV/atom
   Mg: 5 to 6 O at 1.99–2.19 Å
   H: 0 to 1 O at 0.97–1.06 Å
   S: 3 O at 1.48–1.70 Å
   O: 0 to 1 S at 1.48–1.70 Å, 0 to 2 H at 0.97–1.06 Å, 0 to 1 Mg at 1.99–2.19 Å, 0 to 1 O at 1.33 Å

b) C2/c, 213.9 Å³ per formula unit, relative energy 0 meV/atom
   Mg: 6 O at 2.04–2.09 Å
   H: 1 O at 0.97 Å
   S: 4 O at 1.47–1.48 Å
   O: 0 to 1 S at 1.47–1.48 Å, 0 to 2 H at 0.97 Å, 0 to 1 Mg at 2.04–2.09 Å

---

Crystal structures of MgH12SO9 (±4 kcal/mol)

1) P1, 202.3 Å³ per formula unit, relative energy 135.3 kcal/mol
   Mg: 6 O at 1.99–2.15 Å
   H: 0 to 1 O at 0.97–0.99 Å, 0 to 1 H at 0.74 Å
   S: 3 O at 1.51–1.61 Å
   O: 0 to 2 H at 0.97–0.99 Å, 0 to 1 O at 1.50 Å, 0 to 1 Mg at 1.99–2.15 Å, 0 to 1 S at 1.51–1.61 Å

2) P1, 231.8 Å³ per formula unit, relative energy 134.8 kcal/mol
   Mg: 4 O at 1.90–2.00 Å
   H: 0 to 1 O at 0.96–1.00 Å
   S: 3 O at 1.50–1.61 Å
   O: 0 to 1 S at 1.50–1.61 Å, 0 to 1 Mg at 1.90–2.00 Å, 0 to 2 H at 0.96–1.00 Å, 0 to 1 O at 1.46 Å

3) R3, 200.4 Å³ per formula unit, relative energy 0.0 kcal/mol
   Mg: 6 O at 2.05–2.10 Å
   H: 1 O at 0.97–0.99 Å
   S: 3 O at 1.53 Å
   O: 0 to 2 H at 0.97–0.99 Å, 0 to 1 Mg at 2.05–2.10 Å, 0 to 1 S at 1.53 Å

---

Crystal structures of MgH12TeO9 (±15 kJ/mol)

a) P1, 281.5 Å³ per formula unit, energy above the lowest 582.6 kJ/mol; a = 5.361 Å, b = 7.894 Å, c = 8.001 Å, α = 62.9 °, β = 72.3 °, γ = 72.1 °
   Mg: 4 O at 1.91–1.98 Å
   Te: 4 O at 1.82–2.03 Å
   H: 0 to 1 O at 0.96–1.02 Å
   O: 0 to 2 H at 0.96–1.02 Å, 0 to 1 Mg at 1.91–1.98 Å, 0 to 1 O at 1.45 Å, 0 to 1 Te at 1.82–2.03 Å

b) R3, 207.3 Å³ per formula unit, energy above the lowest 0.0 kJ/mol; a = 8.969 Å, c = 8.929 Å
   Mg: 6 O at 2.06–2.10 Å
   Te: 3 O at 1.86 Å
   H: 1 O at 0.97–0.99 Å
   O: 0 to 2 H at 0.97–0.99 Å, 0 to 1 Mg at 2.06–2.10 Å, 0 to 1 Te at 1.86 Å

---

Crystal structures of MgH24P4N8O8 (±7 meV/atom)

1) P1, 464.2 Å³ per formula unit, energy above the lowest 0 meV/atom; a = 6.769 Å, b = 7.655 Å, c = 10.341 Å, α = 102.0 °, β = 98.0 °, γ = 113.8 °
   Mg: 2 O at 2.02–2.05 Å
   P: 2 O at 1.50–1.52 Å, 1 N at 1.65–1.67 Å, 1 P at 2.18–2.20 Å
   H: 1 N at 1.01–1.04 Å
   N: 2 to 4 H at 1.01–1.04 Å, 0 to 1 P at 1.65–1.67 Å
   O: 1 P at 1.50–1.52 Å, 0 to 1 Mg at 2.02–2.05 Å

2) P1, 428.6 Å³ per formula unit, energy above the lowest 14 meV/atom; a = 7.295 Å, b = 7.785 Å, c = 8.400 Å, α = 89.4 °, β = 86.7 °, γ = 64.2 °
   Mg: 1 N at 2.29 Å
   P: 2 O at 1.50–1.52 Å, 1 N at 1.66–1.69 Å, 1 P at 2.18–2.20 Å
   H: 1 N at 1.02–1.04 Å
   N: 2 to 4 H at 1.02–1.04 Å, 0 to 1 P at 1.66–1.69 Å, 0 to 1 Mg at 2.29 Å
   O: 1 P at 1.50–1.52 Å